## Lowest-energy products of mixtures of solids, 0 K (computed, machine-learned potential)

4 Tl2Te3 + 2 Ce2Te3 -> 4 CeTe3 + Tl5Te3 + 3 TlTe
Formation energies (eV): Tl2Te3 -0.842; Ce2Te3 -8.829; CeTe3 -4.797; Tl5Te3 -2.086; TlTe -0.424.
ΔE = 4×(-4.797) + 1×(-2.086) + 3×(-0.424) − 4×(-0.842) − 2×(-8.829) ≈ -1.52 ± 0.9 eV

TcS2 + Ag: no products of lower energy found

AsI3 + CoI2: no products of lower energy found

CrF3 + HfF4: no products of lower energy found

HgCl2 + 2 Rb → Hg + 2 RbCl
Formation energies (eV): HgCl2 -2.38; Rb 0.00; Hg 0.00; RbCl -4.52.
ΔE = 1×(0.00) + 2×(-4.52) − 1×(-2.38) − 2×(0.00) = -6.66 ± 0.1 eV

Gd2O3 + CoO: no products of lower energy found

Pm2O3 + ZrO2: no products of lower energy found

Ag2Te + UTe3: no products of lower energy found

Sc2Se3 + Yb2Se3: no products of lower energy found

20 As2S3 + 30 Ce → 37 As + 3 AsS + 3 Ce10S19
Formation energies (eV): As2S3 -0.9143; Ce 0.0000; As 0.0000; AsS -0.3449; Ce10S19 -63.2600.
ΔE = 37×(0.0000) + 3×(-0.3449) + 3×(-63.2600) − 20×(-0.9143) − 30×(0.0000) ≈ -172.53 ± 1.4 eV

3 Ca3N2 + 3 GaN → Ca3Ga2N4 + Ca6GaN5   -157 ± 70 kJ/mol
GeBr4 + 2 Fe → Ge + 2 FeBr2   -123 ± 13 kJ/mol
3 SiS2 + 4 Pr → 3 Si + 2 Pr2S3   -1658 ± 40 kJ/mol
2 HgSe + Th → 2 Hg + ThSe2   -479 ± 18 kJ/mol
BaS + Yb2S3: no products of lower energy found
BaCl2 + In: no products of lower energy found
Dy2O3 + PdO: no products of lower energy found
GeI2 + Tc: no products of lower energy found

MnSe + Yb2Se3: no products of lower energy found
Dy2Te3 + EuTe: no products of lower energy found
Ag2O + 2 Cs = 2 Ag + Cs2O   -3.16 ± 0.1 eV
SbI3 + Sc = Sb + ScI3   -3.89 ± 0.1 eV
4 P2O5 + 8 In = 3 InP + 5 InPO4   -9.82 ± 0.7 eV
Tl2O3 + MgO: no products of lower energy found
CaBr2 + CuBr2: no products of lower energy found
As2S3 + 2 PbS2 = 2 S + Pb2As2S5   -0.22 ± 0.4 eV